Crystal structure (computed, machine-learned potential, ±0.03 eV per atom)

LiFeF3
Space group R-3c (No. 167), 90 atoms in the conventional cell
Cell: a = 5.696 Å, c = 34.401 Å
Li ×18 at 0.3333 0.9817 0.4167; neighbours 5 F at 1.79–2.01 Å
Fe ×6 at 0.3333 0.6667 0.6667; neighbours 6 F at 2.06 Å
Fe ×12 at 0.0000 0.0000 0.6564; neighbours 7 F at 2.12–2.15 Å
F ×36 at 0.3580 0.9892 0.3583; neighbours 1 Li at 2.01 Å, 3 Fe at 2.06–2.15 Å
F ×12 at 0.6667 0.3333 0.4280; neighbours 3 Li at 1.99 Å, 1 Fe at 2.12 Å
F ×6 at 0.3333 0.6667 0.4167; neighbours 3 Li at 1.79 Å
Volume 53.7 Å³ per formula unit, formation energy -13.43 eV per formula unit